# Crystal structures of CuLa2S4 (calculated, ±5 kJ/mol)

a) P2_1/c, 151.0 Å³ per formula unit, energy above the lowest 0.0 kJ/mol
   La: 9 S at 2.90–3.61 Å
   La: 8 S at 2.84–3.38 Å
   Cu: 4 S at 2.23–2.92 Å
   S: 1 S at 2.11 Å, 4 La at 2.92–3.61 Å, 1 Cu at 2.92 Å
   S: 1 Cu at 2.26 Å, 5 La at 2.94–3.34 Å
   S: 1 Cu at 2.25 Å, 4 La at 2.90–2.93 Å
   S: 1 Cu at 2.23 Å, 4 La at 2.84–2.95 Å

b) I4/mmm, 149.8 Å³ per formula unit, energy above the lowest 69.4 kJ/mol
   La: 9 S at 2.84–3.19 Å
   Cu: 6 S at 2.20–2.80 Å
   S: 2 Cu at 2.20 Å, 4 La at 3.04 Å
   S: 1 Cu at 2.80 Å, 5 La at 2.84–3.19 Å


# Crystal structures of MgCuLaO3 (±4 kJ/mol)

a) Cm, 75.1 Å³ per formula unit, energy above the lowest 15.6 kJ/mol; a = 11.655 Å, b = 3.985 Å, c = 3.341 Å, β = 104.7 °
   La (0.168, 0.000, 0.979): 8 O at 2.34–2.90 Å
   Mg (0.970, 0.500, 0.322): 5 O at 2.04–2.16 Å
   Cu (0.354, 0.500, 0.695): 4 O at 2.00–2.36 Å
   O (0.151, 0.500, 0.351): 1 Mg at 2.09 Å, 1 Cu at 2.36 Å, 4 La at 2.38–2.86 Å
   O (0.001, 0.000, 0.413): 2 Mg at 2.04 Å, 1 Cu at 2.16 Å, 2 La at 2.34–2.70 Å
   O (0.356, 0.000, 0.740): 2 Cu at 2.00 Å, 2 Mg at 2.06–2.16 Å, 2 La at 2.51–2.90 Å

b) Pm, 97.1 Å³ per formula unit, energy above the lowest 0.0 kJ/mol; a = 5.414 Å, b = 3.587 Å, c = 5.585 Å, β = 116.4 °
   La (0.814, 0.000, 0.287): 6 O at 2.31–3.29 Å
   Mg (0.180, 0.500, 0.984): 4 O at 1.92–2.04 Å
   Cu (0.644, 0.500, 0.734): 2 O at 1.81–1.84 Å
   O (0.544, 0.500, 0.004): 1 Cu at 1.81 Å, 1 Mg at 1.92 Å, 2 La at 2.41 Å
   O (0.894, 0.500, 0.595): 1 Cu at 1.84 Å, 1 Mg at 2.03 Å, 2 La at 2.39 Å
   O (0.157, 0.000, 0.147): 2 Mg at 2.04 Å, 2 La at 2.31–3.29 Å


# Crystal structures of LaCu6 (±5 kJ/mol)

A) P2_1/c, 105.5 Å³ per formula unit, relative energy 0.0 kJ/mol
   La: 19 Cu at 2.91–3.41 Å, 6 La at 4.71–5.12 Å
   Cu: 9 Cu at 2.44–2.72 Å, 3 La at 3.16–3.31 Å
   Cu: 9 Cu at 2.45–2.78 Å, 3 La at 3.08–3.30 Å
   Cu: 10 Cu at 2.55–3.27 Å, 4 La at 3.14–3.41 Å
   Cu: 9 Cu at 2.45–2.81 Å, 3 La at 3.19–3.29 Å
   Cu: 9 Cu at 2.46–3.27 Å, 3 La at 2.92–2.98 Å
   Cu: 9 Cu at 2.44–3.05 Å, 3 La at 2.91–3.03 Å
B) Pnma, 105.5 Å³ per formula unit, relative energy 0.0 kJ/mol
   La: 19 Cu at 2.92–3.39 Å, 6 La at 4.83–5.11 Å
   Cu: 10 Cu at 2.55–3.10 Å, 4 La at 3.13–3.39 Å
   Cu: 9 Cu at 2.46–2.73 Å, 3 La at 3.13–3.31 Å
   Cu: 9 Cu at 2.46–3.03 Å, 3 La at 2.92–3.03 Å
   Cu: 9 Cu at 2.47–2.78 Å, 3 La at 3.19–3.27 Å
   Cu: 8 Cu at 2.48–3.10 Å, 3 La at 2.95–2.97 Å